## Relaxed crystal structures (computed, ±1.2 kcal/mol per atom)

### Sr2Er2Al3Si5N11O3
Space group P3m1 (No. 156), 26 atoms in the conventional cell
Cell: a = 6.126 Å, c = 10.302 Å
Sr ×1 at 0.0000 0.0000 0.1309; neighbours 3 N at 2.36 Å, 3 O at 2.56 Å
Sr ×1 at 0.3333 0.6667 0.6478; neighbours 6 N at 2.38–2.43 Å
Er ×1 at 0.0000 0.0000 0.6458; neighbours 3 N at 2.28 Å
Er ×1 at 0.3333 0.6667 0.3445; neighbours 9 N at 2.43–3.19 Å
Al ×3 at 0.8290 0.1710 0.4362; neighbours 4 N at 1.81–1.99 Å
Si ×1 at 0.6667 0.3333 0.7063; neighbours 4 N at 1.71–1.80 Å
Si ×1 at 0.6667 0.3333 0.2127; neighbours 4 N at 1.67–2.04 Å
Si ×3 at 0.0067 0.5033 0.9330; neighbours 2 N at 1.64–1.99 Å, 2 O at 1.70 Å
N ×3 at 0.8169 0.1831 0.2611; neighbours 1 Si at 1.67 Å, 1 Al at 1.81 Å, 1 Sr at 2.36 Å, 2 Er at 3.19 Å
N ×1 at 0.6667 0.3333 0.5320; neighbours 1 Si at 1.80 Å, 3 Al at 1.99 Å
N ×1 at 0.6667 0.3333 0.0143; neighbours 4 Si at 1.99–2.04 Å
N ×3 at 0.9599 0.4800 0.7761; neighbours 2 Si at 1.64–1.71 Å, 1 Sr at 2.38 Å
N ×3 at 0.1579 0.8421 0.4957; neighbours 2 Al at 1.85 Å, 2 Er at 2.28–2.43 Å, 1 Sr at 2.43 Å
O ×3 at 0.6144 0.8072 0.9818; neighbours 2 Si at 1.70 Å, 1 Sr at 2.56 Å
Volume 334.8 Å³ per formula unit, formation energy -864 kcal/mol

---

### Er3Ni8Al
Space group P6_3/mmc (No. 194), 24 atoms in the conventional cell
Cell: a = 5.020 Å, c = 15.907 Å
Er ×4 at 0.6667 0.3333 0.4551; neighbours 9 Ni at 2.82–3.06 Å, 3 Al at 2.98 Å, 4 Er at 3.23–3.26 Å
Er ×2 at 0.6667 0.3333 0.2500; neighbours 18 Ni at 2.90–3.20 Å, 2 Er at 3.26 Å
Al ×2 at 0.0000 0.0000 0.0000; neighbours 6 Ni at 2.47 Å, 6 Er at 2.98 Å
Ni ×12 at 0.8313 0.6625 0.8748; neighbours 6 Ni at 2.45–2.54 Å, 1 Al at 2.47 Å, 5 Er at 2.82–3.20 Å
Ni ×2 at 0.6667 0.3333 0.7500; neighbours 9 Ni at 2.45–2.90 Å, 3 Er at 2.90 Å
Ni ×2 at 0.0000 0.0000 0.7500; neighbours 9 Ni at 2.47–2.90 Å, 3 Er at 2.90 Å
Volume 173.6 Å³ per formula unit, formation energy -127 kcal/mol
Same arrangement of atoms: Tm3Ni8Al, Nd3Ni8Al, Tb3Ni8Al, Lu3Ni8Al

---

### ErNi3Al9
Space group R32 (No. 155), 78 atoms in the conventional cell
Cell: a = 7.235 Å, c = 27.245 Å
Er ×6 at 0.6667 0.3333 0.1665; neighbours 11 Al at 2.96–3.14 Å, 6 Ni at 3.26 Å, 3 Er at 4.18 Å
Al ×18 at 0.6635 0.6667 0.2339; neighbours 3 Ni at 2.42–2.46 Å, 5 Al at 2.70–2.78 Å, 2 Er at 3.03 Å
Al ×6 at 0.0000 0.0000 0.0519; neighbours 3 Ni at 2.55 Å, 7 Al at 2.75–2.83 Å, 1 Er at 3.13 Å
Al ×9 at 0.5428 0.8762 0.1667; neighbours 2 Ni at 2.42 Å, 6 Al at 2.63–2.78 Å, 2 Er at 2.96 Å
Al ×6 at 0.3333 0.6667 0.2799; neighbours 3 Ni at 2.61 Å, 7 Al at 2.70–2.86 Å
Al ×6 at 0.0000 0.0000 0.2820; neighbours 3 Ni at 2.56 Å, 7 Al at 2.75–2.86 Å, 1 Er at 3.14 Å
Al ×9 at 0.3329 0.3333 0.3333; neighbours 2 Ni at 2.32 Å, 6 Al at 2.79–2.82 Å
Ni ×18 at 0.3334 0.3268 0.2483; neighbours 8 Al at 2.32–2.61 Å, 2 Er at 3.26 Å
Volume 205.8 Å³ per formula unit, formation energy -160 kcal/mol
Same arrangement of atoms: GdNi3Al9